## Mixtures of solids and their lowest-energy products at 0 K (computed)

5 RhF3 + 3 Nb = 5 Rh + 3 NbF5   -2320 ± 40 kJ/mol
XeF6 + 6 K = Xe + 6 KF   -3073 ± 20 kJ/mol
Y2O3 + HfO2: no products of lower energy found
3 PtF4 + 4 La = 3 Pt + 4 LaF3   -5085 ± 40 kJ/mol

* * *

## Crystal structures of FeRh (±1.3 kJ/mol)

A) Pm-3m, 26.5 Å³ per formula unit, energy above the lowest 0.0 kJ/mol; a = 2.980 Å
   Fe (0.500, 0.500, 0.500): 8 Rh at 2.58 Å, 6 Fe at 2.98 Å
   Rh (0.000, 0.000, 0.000): 8 Fe at 2.58 Å, 6 Rh at 2.98 Å
B) R-3m, 26.1 Å³ per formula unit, energy above the lowest 21.0 kJ/mol; a = 2.675 Å, c = 12.652 Å
   Fe (0.667, 0.333, 0.333): 6 Rh at 2.61 Å, 6 Fe at 2.68 Å
   Rh (0.000, 0.000, 0.500): 6 Fe at 2.61 Å, 6 Rh at 2.68 Å

* * *

## Crystal structures of FeRhO3 (±0.8 kcal/mol)

1) Amm2, 59.5 Å³ per formula unit, energy above the lowest 0.0 kcal/mol; a = 3.165 Å, b = 3.999 Å, c = 9.394 Å
   Fe (0.500, 0.000, 0.972): 5 O at 1.82–2.03 Å
   Rh (0.000, 0.000, 0.645): 6 O at 2.02–2.05 Å
   O (0.500, 0.000, 0.778): 1 Fe at 1.82 Å, 2 Rh at 2.02 Å
   O (0.500, 0.000, 0.507): 2 Fe at 2.03 Å, 2 Rh at 2.05 Å
   O (0.000, 0.500, 0.597): 2 Fe at 1.97 Å, 2 Rh at 2.05 Å
2) R3, 52.4 Å³ per formula unit, energy above the lowest 31.0 kcal/mol; a = 4.838 Å, c = 7.754 Å
   Fe (0.333, 0.667, 0.563): 6 O at 2.03–2.13 Å
   Rh (0.333, 0.667, 0.183): 6 O at 2.02–2.03 Å
   O (0.372, 0.348, 0.029): 2 Rh at 2.02–2.03 Å, 2 Fe at 2.03–2.13 Å

* * *

## Relaxed crystal structures (±0.05 eV/atom)

Rh10Ga17
Space group P-4c2 (No. 116), 108 atoms in the conventional cell
Cell: a = 5.779 Å, c = 47.438 Å
Ga ×4 at 0.6711 0.6711 0.2500
Ga ×8 at 0.8483 0.7320 0.0153
Ga ×8 at 0.2997 0.6563 0.0451
Ga ×8 at 0.6664 0.8233 0.0737
Ga ×8 at 0.1625 0.8166 0.1025
Ga ×8 at 0.7900 0.6543 0.1313
Ga ×8 at 0.3489 0.7438 0.1615
Ga ×8 at 0.7792 0.8472 0.1921
Ga ×8 at 0.1591 0.6914 0.2213
Rh ×2 at 0.0000 0.0000 0.2500
Rh ×2 at 0.5000 0.5000 0.0000
Rh ×4 at 0.5000 0.5000 0.0987
Rh ×4 at 0.5000 0.5000 0.2012
Rh ×4 at 0.0000 0.0000 0.0516
Rh ×4 at 0.0000 0.0000 0.1495
Rh ×4 at 0.5000 0.0000 0.0259
Rh ×4 at 0.5000 0.0000 0.1236
Rh ×4 at 0.5000 0.0000 0.2266
Rh ×4 at 0.5000 0.0000 0.3248
Rh ×4 at 0.5000 0.0000 0.4242
Volume 396.0 Å³ per formula unit, formation energy -0.679 eV/atom

Rh3Ga5
Space group P-1 (No. 2), 16 atoms in the conventional cell
Cell: a = 4.937 Å, b = 6.628 Å, c = 7.868 Å, α = 100.96 °, β = 104.65 °, γ = 101.66 °
Ga ×2 at 0.7786 0.5500 0.5405
Ga ×2 at 0.9134 0.1773 0.0463
Ga ×2 at 0.5527 0.1437 0.2744
Ga ×2 at 0.6816 0.4741 0.8727
Ga ×2 at 0.0407 0.9076 0.3459
Rh ×2 at 0.8485 0.5147 0.2248
Rh ×2 at 0.6336 0.8265 0.0498
Rh ×2 at 0.5414 0.8040 0.4201
Volume 118.0 Å³ per formula unit, formation energy -0.684 eV/atom

Rh2Ga9
Space group Pc (No. 7), 22 atoms in the conventional cell
Cell: a = 6.374 Å, b = 6.357 Å, c = 8.761 Å, β = 93.92 °
Ga ×2 at 0.9669 0.7620 0.4685
Ga ×2 at 0.1970 0.6353 0.0429
Ga ×2 at 0.6003 0.7624 0.2325
Ga ×2 at 0.4011 0.7374 0.7747
Ga ×2 at 0.5979 0.5534 0.5091
Ga ×2 at 0.3857 0.9460 0.4988
Ga ×2 at 0.9114 0.4529 0.2644
Ga ×2 at 0.1054 0.0279 0.7174
Ga ×2 at 0.7827 0.1589 0.4613
Rh ×2 at 0.2615 0.6247 0.3316
Rh ×2 at 0.7401 0.8783 0.6682
Volume 177.1 Å³ per formula unit, formation energy -0.402 eV/atom

Rh3Ga16
Space group Ccce (No. 68), 76 atoms in the conventional cell, origin choice 2
Cell: a = 6.417 Å, b = 30.448 Å, c = 6.402 Å
Ga ×8 at 0.0000 0.3294 0.2500
Ga ×8 at 0.0000 0.4905 0.2500
Ga ×16 at 0.1506 0.2836 0.9003
Ga ×16 at 0.1611 0.4393 0.5889
Ga ×16 at 0.3553 0.3721 0.3952
Rh ×4 at 0.0000 0.2500 0.2500
Rh ×8 at 0.0000 0.4097 0.2500
Volume 312.7 Å³ per formula unit, formation energy -0.355 eV/atom

Rh4Ga21
Space group Cmce (No. 64), 100 atoms in the conventional cell
Cell: a = 40.062 Å, b = 6.406 Å, c = 6.418 Å
Ga ×4 at 0.0000 0.5000 0.5000
Ga ×8 at 0.1206 0.5000 0.5000
Ga ×8 at 0.2429 0.5000 0.5000
Ga ×16 at 0.0342 0.1488 0.6489
Ga ×16 at 0.0856 0.1510 0.3488
Ga ×16 at 0.1528 0.1453 0.3553
Ga ×16 at 0.2039 0.1614 0.6613
Rh ×8 at 0.0604 0.5000 0.5000
Rh ×8 at 0.1815 0.5000 0.5000
Volume 411.7 Å³ per formula unit, formation energy -0.359 eV/atom

RuRhGa2
Space group Fm-3m (No. 225), 16 atoms in the conventional cell
Cell: a = 5.980 Å
Ga ×8 at 0.7500 0.2500 0.2500
Ru ×4 at 0.0000 0.0000 0.5000
Rh ×4 at 0.0000 0.0000 0.0000
Volume 53.5 Å³ per formula unit, formation energy -0.617 eV/atom
Same arrangement of atoms: LiLu2Tc, Hf2MnCo, TiTc2Sb, LiNi2Al

* * *

## Relaxed crystal structures (±1.5 kcal/mol per atom)

### TmRh2Ga
Space group Fm-3m (No. 225), 16 atoms in the conventional cell
Cell: a = 6.328 Å
Tm ×4; neighbours 8 Rh at 2.74 Å, 6 Ga at 3.16 Å, 12 Tm at 4.47 Å
Ga ×4; neighbours 8 Rh at 2.74 Å, 6 Tm at 3.16 Å
Rh ×8; neighbours 4 Tm at 2.74 Å, 4 Ga at 2.74 Å, 6 Rh at 3.16 Å
Volume 63.4 Å³ per formula unit, formation energy -85 kcal/mol

### URhGa
Space group P-62m (No. 189), 9 atoms in the conventional cell
Cell: a = 6.883 Å, c = 4.028 Å
U ×3; neighbours 6 Rh at 2.88–3.99 Å, 6 Ga at 3.09–3.22 Å, 6 U at 3.57–4.03 Å
Ga ×3; neighbours 4 Rh at 2.60–2.68 Å, 2 Ga at 2.86 Å, 6 U at 3.09–3.22 Å
Rh ×2; neighbours 3 Ga at 2.68 Å, 6 U at 2.88 Å
Rh ×1; neighbours 6 Ga at 2.60 Å, 6 U at 2.90–3.99 Å
Volume 55.1 Å³ per formula unit, formation energy -48 kcal/mol

### YRhGa
Space group Pnma (No. 62), 12 atoms in the conventional cell
Cell: a = 6.764 Å, b = 4.265 Å, c = 7.714 Å
Y ×4; neighbours 6 Rh at 2.83–3.71 Å, 6 Ga at 3.05–3.20 Å, 6 Y at 3.52–4.26 Å
Ga ×4; neighbours 4 Rh at 2.59–2.63 Å, 6 Y at 3.05–3.20 Å
Rh ×4; neighbours 4 Ga at 2.59–2.63 Å, 6 Y at 2.83–3.71 Å
Volume 55.6 Å³ per formula unit, formation energy -64 kcal/mol

* * *

## X2Rh3Ga9 in Cmcm (No. 63): X = Ce, Sm, Tb and Tm (±0.05 eV per atom)

| compound | a (Å) | b (Å) | c (Å) | volume per formula unit (Å³) | X–Ga distance (Å) | energy of formation (eV per formula unit) |
| --- | --- | --- | --- | --- | --- | --- |
| Ce2Rh3Ga9 | 13.036 | 7.589 | 9.501 | 235.0 | 3.03 | -11.54 |
| Sm2Rh3Ga9 | 12.935 | 7.525 | 9.504 | 231.2 | 3.01 | -11.44 |
| Tb2Rh3Ga9 | 12.890 | 7.493 | 9.448 | 228.1 | 2.99 | -11.37 |
| Tm2Rh3Ga9 | 12.840 | 7.454 | 9.397 | 224.9 | 2.96 | -11.08 |